# Lowest-energy products of mixtures of solids, 0 K (computed, from a machine-learned potential)

LaF3 + IrF3: no products of lower energy found
MgF2 + AsF5: no products of lower energy found
AsF5 + HgF2 -> HgAsF7   -13 ± 1.5 kcal/mol
Er2O3 + Ir: no products of lower energy found
YBr3 + Rh: no products of lower energy found
HfTe2 + SrTe: no products of lower energy found

---

4 IrF3 + 3 Zr -> 4 Ir + 3 ZrF4   −37.11 ± 0.4 eV
6 PdSe2 + 5 Rb2Se -> 3 Rb2Se3 + 2 Rb2Pd3Se4   −4.41 ± 1 eV